## Relaxed crystal structures (calculated, machine-learned potential, ±0.03 eV/atom)

### NaCSbAsO7
Space group P1 (No. 1), 22 atoms in the conventional cell
Cell: a = 5.239 Å, b = 6.656 Å, c = 9.422 Å, α = 89.76 °, β = 86.23 °, γ = 83.63 °
Na ×1 at 0.1087 0.5410 0.8746; neighbours 5 O at 2.27–2.86 Å
Na ×1 at 0.7978 0.0285 0.1807; neighbours 5 O at 2.19–2.49 Å
Sb ×1 at 0.7408 0.2951 0.6401; neighbours 5 O at 2.05–2.22 Å
Sb ×1 at 0.2405 0.7300 0.3478; neighbours 6 O at 1.93–2.03 Å, 1 C at 2.47 Å
As ×1 at 0.7136 0.7766 0.5798; neighbours 4 O at 1.63–1.74 Å
As ×1 at 0.2985 0.2086 0.4147; neighbours 4 O at 1.64–1.74 Å
C ×1 at 0.6499 0.2787 0.9104; neighbours 3 O at 1.23–1.34 Å
C ×1 at 0.3714 0.7374 0.0908; neighbours 3 O at 1.20–1.35 Å, 1 Sb at 2.47 Å
O ×1 at 0.4381 0.7339 0.9662; neighbours 1 C at 1.20 Å, 1 Na at 2.46 Å
O ×1 at 0.8804 0.2589 0.8377; neighbours 1 C at 1.34 Å, 1 Sb at 2.05 Å, 1 Na at 2.37 Å
O ×1 at 0.4646 0.3188 0.8262; neighbours 1 C at 1.30 Å, 1 Sb at 2.19 Å, 1 Na at 2.27 Å
O ×1 at 0.7372 0.9831 0.6687; neighbours 1 As at 1.63 Å, 1 Sb at 2.09 Å
O ×1 at 0.8083 0.6002 0.6959; neighbours 1 As at 1.66 Å, 1 Sb at 2.17 Å, 1 Na at 2.38 Å
O ×1 at 0.1585 0.2473 0.5779; neighbours 1 As at 1.67 Å, 1 Sb at 2.22 Å
O ×1 at 0.4105 0.7369 0.5267; neighbours 1 As at 1.74 Å, 1 Sb at 1.96 Å
O ×1 at 0.5980 0.1058 0.3982; neighbours 1 As at 1.64 Å, 1 Na at 2.27 Å
O ×1 at 0.8911 0.7199 0.4238; neighbours 1 As at 1.71 Å, 1 Sb at 1.93 Å
O ×1 at 0.1403 0.0300 0.3322; neighbours 1 As at 1.74 Å, 1 Sb at 2.01 Å, 1 Na at 2.37 Å
O ×1 at 0.2692 0.4339 0.3242; neighbours 1 As at 1.72 Å, 1 Sb at 1.97 Å
O ×1 at 0.5279 0.7470 0.1985; neighbours 1 C at 1.35 Å, 1 Sb at 2.00 Å, 1 Na at 2.47 Å
O ×1 at 0.1290 0.7315 0.1451; neighbours 1 C at 1.34 Å, 1 Sb at 2.03 Å, 2 Na at 2.49–2.86 Å
O ×1 at 0.6257 0.2611 0.0400; neighbours 1 C at 1.23 Å, 1 Na at 2.19 Å
Volume 162.9 Å³ per formula unit, formation energy -1.524 eV/atom

---

### Na2VCAsO7
Space group P2_1/m (No. 11), 24 atoms in the conventional cell
Cell: a = 5.227 Å, b = 6.619 Å, c = 8.973 Å, β = 91.11 °
Na ×4 at 0.7311 0.4974 0.7821; neighbours 6 O at 2.24–2.77 Å
V ×2 at 0.2923 0.7500 0.6564; neighbours 6 O at 1.97–2.08 Å
As ×2 at 0.2087 0.2500 0.5780; neighbours 4 O at 1.67 Å
C ×2 at 0.2114 0.7500 0.9235; neighbours 3 O at 1.24–1.32 Å
O ×2 at 0.8368 0.2500 0.9418; neighbours 1 C at 1.24 Å, 2 Na at 2.24 Å
O ×2 at 0.4403 0.7500 0.8697; neighbours 1 C at 1.30 Å, 1 V at 2.05 Å, 2 Na at 2.40 Å
O ×2 at 0.0312 0.7500 0.8185; neighbours 1 C at 1.32 Å, 1 V at 2.01 Å, 2 Na at 2.31 Å
O ×2 at 0.6494 0.7500 0.5888; neighbours 1 As at 1.68 Å, 1 V at 1.97 Å, 2 Na at 2.44 Å
O ×2 at 0.8883 0.2500 0.5522; neighbours 1 As at 1.69 Å, 1 V at 2.08 Å, 2 Na at 2.77 Å
O ×4 at 0.3013 0.0472 0.6767; neighbours 1 As at 1.67 Å, 1 V at 1.98 Å, 1 Na at 2.44 Å
Volume 155.2 Å³ per formula unit, formation energy -1.984 eV/atom